## Polymorphs of LiMn2P5O15 (calculated, ±7 meV/atom)

a) Cc, 286.9 Å³ per formula unit, energy above the lowest 63 meV/atom; a = 7.698 Å, b = 12.315 Å, c = 12.239 Å, β = 98.5 °
   Li: 4 O at 1.84–2.17 Å
   Mn: 5 O at 2.02–2.56 Å
   P: 4 O at 1.46–1.61 Å
   O: 1 to 2 P at 1.46–1.61 Å, 0 to 1 Li at 1.84–2.17 Å, 0 to 2 Mn at 2.02–2.56 Å

b) P2_1/m, 272.9 Å³ per formula unit, energy above the lowest 26 meV/atom; a = 5.096 Å, b = 12.861 Å, c = 8.557 Å, β = 103.3 °
   Li: 6 O at 1.91–2.35 Å
   Mn: 6 O at 2.11–2.36 Å
   P: 4 O at 1.46–1.61 Å
   O: 1 to 2 P at 1.46–1.61 Å, 0 to 2 Mn at 2.11–2.36 Å, 0 to 1 Li at 1.91–2.35 Å

c) P1, 282.5 Å³ per formula unit, energy above the lowest 0 meV/atom; a = 5.200 Å, b = 8.637 Å, c = 12.617 Å, α = 90.4 °, β = 94.3 °, γ = 90.8 °
   Li: 5 to 6 O at 1.96–2.45 Å
   Mn: 6 O at 2.05–2.29 Å
   P: 4 O at 1.47–1.61 Å
   O: 1 to 2 P at 1.47–1.61 Å, 0 to 2 Mn at 2.05–2.29 Å, 0 to 1 Li at 1.96–2.45 Å

---

## Polymorphs of LiMn2S3O12 (±12 kJ/mol)

A) P2_1/c, 218.3 Å³ per formula unit, energy above the lowest 0.0 kJ/mol; a = 8.266 Å, b = 8.635 Å, c = 14.518 Å, β = 122.6 °
   Li: 4 O at 1.94–1.96 Å
   Mn: 6 O at 1.89–2.19 Å
   S: 4 O at 1.44–1.51 Å
   O: 1 S at 1.44–1.51 Å, 1 Mn at 1.89–2.19 Å, 0 to 1 Li at 1.94–1.96 Å
B) P-1, 224.2 Å³ per formula unit, energy above the lowest 22.7 kJ/mol; a = 8.442 Å, b = 8.506 Å, c = 8.546 Å, α = 118.9 °, β = 90.0 °, γ = 118.8 °
   Li: 6 O at 2.14–2.35 Å
   Mn: 6 O at 1.89–2.21 Å
   S: 4 O at 1.44–1.51 Å
   O: 1 S at 1.44–1.51 Å, 1 Mn at 1.89–2.21 Å, 0 to 1 Li at 2.14–2.35 Å

---

## Polymorphs of LiMn2S4 (±1.1 kcal/mol)

1) Imma, 120.2 Å³ per formula unit, relative energy 0.5 kcal/mol
   Li: 6 S at 2.48–2.51 Å
   Mn: 6 S at 2.36–2.37 Å
   Mn: 6 S at 2.38–2.57 Å
   S: 3 Mn at 2.36–2.57 Å, 1 Li at 2.48 Å
   S: 3 Mn at 2.37 Å, 2 Li at 2.51 Å

2) Fd-3m, 122.7 Å³ per formula unit, relative energy 0.0 kcal/mol
   Li: 4 S at 2.33 Å
   Mn: 6 S at 2.39 Å
   S: 1 Li at 2.33 Å, 3 Mn at 2.39 Å

---

## Polymorphs of LiMn3Al2H6O12 (±7 meV/atom)

a) P1, 206.1 Å³ per formula unit, relative energy 23 meV/atom; a = 5.816 Å, b = 7.665 Å, c = 9.614 Å, α = 82.4 °, β = 80.8 °, γ = 78.5 °
   Li: 6 O at 1.92–2.10 Å
   Mn: 6 O at 1.87–2.12 Å
   Al: 6 O at 1.79–2.02 Å
   H: 1 O at 0.96–0.99 Å
   O: 0 to 3 Mn at 1.87–2.12 Å, 0 to 1 H at 0.96–0.99 Å, 0 to 3 Al at 1.79–2.02 Å, 0 to 2 Li at 1.92–2.10 Å

b) C2/m, 207.0 Å³ per formula unit, relative energy 0 meV/atom; a = 5.075 Å, b = 8.639 Å, c = 9.599 Å, β = 100.4 °
   Li: 6 O at 2.06–2.08 Å
   Mn: 6 O at 1.88–2.11 Å
   Al: 6 O at 1.88–1.89 Å
   H: 1 O at 0.97 Å
   O: 0 to 1 H at 0.97 Å, 0 to 2 Al at 1.88–1.89 Å, 0 to 1 Li at 2.06–2.08 Å, 0 to 3 Mn at 1.88–2.11 Å

c) P-1, 207.6 Å³ per formula unit, relative energy 20 meV/atom; a = 5.755 Å, b = 7.774 Å, c = 9.597 Å, α = 100.0 °, β = 90.1 °, γ = 100.8 °
   Li: 6 O at 1.92–2.14 Å
   Mn: 6 O at 1.88–2.18 Å
   Al: 6 O at 1.79–2.03 Å
   H: 1 O at 0.96–0.99 Å
   O: 0 to 3 Mn at 1.88–2.18 Å, 0 to 1 H at 0.96–0.99 Å, 0 to 3 Al at 1.79–2.03 Å, 0 to 2 Li at 1.92–2.14 Å

---

## Polymorphs of LiMn3O4 (±1.2 kcal/mol)

a) C2/m, 80.8 Å³ per formula unit, relative energy 0.0 kcal/mol; a = 6.145 Å, b = 8.517 Å, c = 3.090 Å, β = 91.2 °
   Li: 6 O at 2.11–2.37 Å
   Mn: 6 O at 1.95–2.32 Å
   O: 4 to 5 Mn at 1.95–2.32 Å, 1 to 2 Li at 2.11–2.37 Å
b) P-1, 79.7 Å³ per formula unit, relative energy 1.8 kcal/mol; a = 5.193 Å, b = 6.001 Å, c = 6.108 Å, α = 61.3 °, β = 76.1 °, γ = 74.2 °
   Li: 6 O at 2.02–2.45 Å
   Mn: 6 O at 1.94–2.27 Å
   O: 4 to 5 Mn at 1.94–2.27 Å, 1 to 2 Li at 2.02–2.45 Å
c) P2/m, 79.6 Å³ per formula unit, relative energy 1.8 kcal/mol; a = 3.078 Å, b = 8.410 Å, c = 6.151 Å, β = 91.6 °
   Li: 6 O at 2.06–2.35 Å
   Mn: 6 O at 1.94–2.25 Å
   O: 4 to 5 Mn at 1.94–2.25 Å, 1 to 2 Li at 2.06–2.35 Å

---

## Polymorphs of LiMn3O4F2 (±6 kJ/mol)

a) P1, 101.9 Å³ per formula unit, relative energy 0.0 kJ/mol; a = 4.820 Å, b = 5.164 Å, c = 5.272 Å, α = 62.8 °, β = 89.2 °, γ = 64.0 °
   Li: 2 F at 1.85–2.37 Å, 3 O at 1.96–2.08 Å
   Mn: 4 O at 1.86–2.04 Å, 2 F at 1.93–2.27 Å, 0 to 1 Mn at 2.71 Å
   O: 3 Mn at 1.86–2.04 Å, 0 to 1 Li at 1.96–2.08 Å
   F: 3 Mn at 1.93–2.27 Å, 1 Li at 1.85–2.37 Å

b) P1, 115.8 Å³ per formula unit, relative energy 88.5 kJ/mol; a = 4.983 Å, b = 5.092 Å, c = 5.101 Å, α = 70.6 °, β = 72.8 °, γ = 78.3 °
   Li: 2 F at 1.76–2.10 Å, 3 O at 1.99–2.05 Å
   Mn: 4 O at 1.79–2.30 Å, 1 to 2 F at 1.98–2.30 Å
   O: 3 Mn at 1.79–2.30 Å, 0 to 1 Li at 1.99–2.05 Å
   F: 1 Li at 1.76–2.10 Å, 2 to 3 Mn at 1.98–2.30 Å

c) P1, 102.2 Å³ per formula unit, relative energy 20.6 kJ/mol; a = 4.962 Å, b = 5.078 Å, c = 5.293 Å, α = 113.9 °, β = 94.1 °, γ = 117.7 °
   Li: 2 F at 1.93 Å, 3 O at 1.99–2.43 Å
   Mn: 4 O at 1.86–2.08 Å, 2 F at 2.01–2.52 Å
   O: 3 Mn at 1.86–2.08 Å, 0 to 1 Li at 1.99–2.43 Å
   F: 1 Li at 1.93 Å, 3 Mn at 2.01–2.52 Å